# Crystal structures (calculated, ±0.07 eV per atom)

V2P3O11
Space group C2 (No. 5), 64 atoms in the conventional cell
Cell: a = 11.506 Å, b = 8.386 Å, c = 8.766 Å, β = 113.84 °
V ×4 at 0.8717 0.2391 0.2097
V ×4 at 0.8768 0.7646 0.7120
P ×2 at 0.0000 0.0434 0.0000
P ×4 at 0.8915 0.5620 0.0384
P ×4 at 0.8903 0.4372 0.5408
P ×2 at 0.0000 0.9606 0.5000
O ×4 at 0.5740 0.4328 0.1504
O ×4 at 0.9039 0.1398 0.0351
O ×4 at 0.5803 0.5580 0.6501
O ×4 at 0.8154 0.4348 0.0741
O ×4 at 0.8055 0.3485 0.3783
O ×4 at 0.8148 0.6582 0.8798
O ×4 at 0.9514 0.3235 0.6818
O ×4 at 0.9570 0.6740 0.1846
O ×2 at 0.0000 0.4767 0.0000
O ×4 at 0.8204 0.5734 0.5797
O ×2 at 0.0000 0.5180 0.5000
O ×4 at 0.9076 0.8541 0.5416
Volume 193.4 Å³ per formula unit, formation energy -40.15 eV per formula unit

AlH3O3
Space group P-1 (No. 2), 14 atoms in the conventional cell
Cell: a = 4.970 Å, b = 4.975 Å, c = 5.250 Å, α = 96.74 °, β = 108.34 °, γ = 118.20 °
Al ×2 at 0.6696 0.8310 0.9969
H ×2 at 0.3531 0.9241 0.5860
H ×2 at 0.0732 0.4514 0.7937
H ×2 at 0.8140 0.7095 0.5876
O ×2 at 0.4885 0.9514 0.2208
O ×2 at 0.9000 0.7897 0.7918
O ×2 at 0.2520 0.4270 0.7840
Volume 51.5 Å³ per formula unit, formation energy -13.83 eV per formula unit

YUSb2
Space group R-3m (No. 166), 12 atoms in the conventional cell
Cell: a = 4.350 Å, c = 21.484 Å
Y ×3 at 0.3333 0.6667 0.1667
U ×3 at 0.0000 0.0000 0.0000
Sb ×6 at 0.0000 0.0000 0.2486
Volume 117.3 Å³ per formula unit, formation energy -4.11 eV per formula unit
Same arrangement of atoms: TaMoC2, HfTiC2

WO3
Space group Pbcn (No. 60), 32 atoms in the conventional cell
Cell: a = 7.410 Å, b = 7.663 Å, c = 7.493 Å
W ×8 at 0.2689 0.7829 0.0205
O ×8 at 0.0040 0.7122 0.0360
O ×8 at 0.2879 0.7577 0.2570
O ×8 at 0.7859 0.9940 0.9941
Volume 53.2 Å³ per formula unit, formation energy -8.82 eV per formula unit

Dy6Ti4Al43
Space group P6_3/mcm (No. 193), 106 atoms in the conventional cell
Cell: a = 11.003 Å, c = 17.730 Å
Dy ×12 at 0.5291 0.0000 0.0961
Ti ×6 at 0.7274 0.7274 0.7500
Ti ×2 at 0.0000 0.0000 0.5000
Al ×24 at 0.8414 0.6066 0.8364
Al ×12 at 0.0000 0.7461 0.9708
Al ×12 at 0.1557 0.0000 0.6165
Al ×12 at 0.7526 0.5052 0.0000
Al ×12 at 0.4045 0.8514 0.7500
Al ×6 at 0.0000 0.1462 0.2500
Al ×8 at 0.3333 0.6667 0.6257
Volume 929.4 Å³ per formula unit, formation energy -19.10 eV per formula unit
Same arrangement of atoms: Er6Ti4Al43, Lu6Ti4Al43, Ho6Mo4Al43, Lu6V4Al43

Li6NiCl8
Space group Fm-3m (No. 225), 60 atoms in the conventional cell
Cell: a = 10.091 Å
Li ×24 at 0.0000 0.7500 0.7500
Ni ×4 at 0.0000 0.0000 0.0000
Cl ×8 at 0.2500 0.7500 0.7500
Cl ×24 at 0.7387 0.0000 0.5000
Volume 256.9 Å³ per formula unit, formation energy -28.73 eV per formula unit
Same arrangement of atoms: Na6MgCl8, Mg6MnO8, Na6CdCl8, Na6MnCl8